Mixtures of solids and their lowest-energy products at 0 K (computed)

SmF3 + SbF5: no products of lower energy found
EuCl2 + Pd: no products of lower energy found
NiF2 + MgF2: no products of lower energy found
16 TlBr + 7 Ti = 16 Tl + Ti7Br16   -404 ± 70 kJ/mol
DyN + AlN: no products of lower energy found
3 MnCl2 + 2 U = 3 Mn + 2 UCl3   -285 ± 20 kJ/mol
HoF3 + Ir: no products of lower energy found
3 FeI2 + 2 La = 3 Fe + 2 LaI3   -1004 ± 20 kJ/mol
HoI3 + ZrI4: no products of lower energy found
2 UF6 + Tc = TcF4 + 2 UF4   -353 ± 30 kJ/mol

Median bond lengths in relaxed crystals

Sm–F: neighbours 6; average length, median 2.23 Å; average length, middle 80% 2.21–2.45 Å; crystals 8; example Rb3SmF6. Sm–F: neighbours 8; average length, median 2.32 Å; average length, middle 80% 2.31–2.51 Å; crystals 7; example SmZrF7. Sm–F: neighbours 9; average length, median 2.37 Å; average length, middle 80% 2.36–2.40 Å; crystals 4; example SmF3.

Sm fluorides (±0.7 kcal/mol per atom of the compound)

compound  F per Sm  formation energy per Sm (kcal/mol)  formation energy per F (kcal/mol)
SmF2      2.00      -282                                -141
SmF3      3.00      -405                                -135

Median bond lengths in relaxed crystals

bond	neighbours	average length, median (Å)	average length, middle 80% (Å)	crystals	example
Sm(III)–F	6	2.22	2.21–2.23	6	Rb3SmF6
Sm(III)–F	8	2.32	2.31–2.33	4	SmZrF7

Crystal structures of SmFeO3 (±3 kJ/mol)

1) Pm-3m, 56.7 Å³ per formula unit, relative energy 97.1 kJ/mol
   Sm: 12 O at 2.72 Å
   Fe: 6 O at 1.92 Å
   O: 2 Fe at 1.92 Å, 4 Sm at 2.72 Å

2) P2_1/m, 71.3 Å³ per formula unit, relative energy 131.5 kJ/mol
   Sm: 8 O at 2.32–2.69 Å
   Sm: 6 O at 2.28–2.32 Å
   Fe: 4 O at 1.84 Å
   Fe: 4 O at 1.80–1.91 Å
   O: 1 Fe at 1.84 Å, 3 Sm at 2.31–2.69 Å
   O: 1 Fe at 1.80 Å, 2 Sm at 2.32 Å
   O: 2 Fe at 1.91 Å, 2 Sm at 2.28–2.45 Å
   O: 2 Fe at 1.85 Å, 2 Sm at 2.28–2.42 Å

3) Pnma, 57.5 Å³ per formula unit, relative energy 0.0 kJ/mol
   Sm: 9 O at 2.29–3.17 Å
   Fe: 6 O at 1.99–2.03 Å
   O: 2 Fe at 1.99 Å, 3 Sm at 2.29–3.17 Å
   O: 2 Fe at 2.01–2.03 Å, 3 Sm at 2.32–2.68 Å

Relaxed crystal structures (±0.05 eV/atom)

### Sm6Fe23
Space group Fm-3m (No. 225), 116 atoms in the conventional cell
Cell: a = 12.083 Å
Sm ×24 at 0.0000 0.5000 0.7081; neighbours 13 Fe at 2.93–3.53 Å, 4 Sm at 3.56 Å
Fe ×4 at 0.0000 0.0000 0.5000; neighbours 8 Fe at 2.55 Å, 6 Sm at 3.53 Å
Fe ×24 at 0.2500 0.2500 0.5000; neighbours 8 Fe at 2.47–2.64 Å, 4 Sm at 3.06 Å
Fe ×32 at 0.6220 0.1220 0.8780; neighbours 10 Fe at 2.55–2.95 Å, 3 Sm at 2.93 Å
Fe ×32 at 0.8235 0.3235 0.6765; neighbours 9 Fe at 2.47–2.61 Å, 3 Sm at 3.04 Å
Volume 441.0 Å³ per formula unit, formation energy 0.012 eV/atom
Same arrangement of atoms: Th6Cd23, Gd6Fe23, Tb6Fe23, Lu6Cu23

---

### Sm4FeSn8
Space group Pmm2 (No. 25), 13 atoms in the conventional cell
Cell: a = 4.396 Å, b = 4.473 Å, c = 16.543 Å
Sm ×1 at 0.0000 0.5000 0.0952; neighbours 10 Sn at 3.18–3.46 Å, 1 Fe at 3.49 Å, 6 Sm at 3.89–4.47 Å
Sm ×1 at 0.0000 0.0000 0.6050; neighbours 10 Sn at 3.18–3.32 Å, 6 Sm at 4.11–4.47 Å
Sm ×1 at 0.5000 0.0000 0.3950; neighbours 10 Sn at 3.30–3.70 Å, 4 Fe at 3.46 Å, 6 Sm at 4.11–4.47 Å
Sm ×1 at 0.5000 0.5000 0.9011; neighbours 10 Sn at 3.19–3.44 Å, 6 Sm at 3.89–4.47 Å
Fe ×1 at 0.0000 0.5000 0.3062; neighbours 5 Sn at 2.49–2.52 Å, 5 Sm at 3.46–3.49 Å
Sn ×1 at 0.0000 0.5000 0.4565; neighbours 1 Fe at 2.49 Å, 2 Sn at 2.93 Å, 6 Sm at 3.30–3.32 Å
Sn ×1 at 0.0000 0.0000 0.9354; neighbours 2 Sn at 3.00 Å, 6 Sm at 3.19–3.46 Å
Sn ×1 at 0.5000 0.0000 0.0589; neighbours 2 Sn at 3.00 Å, 6 Sm at 3.19–3.44 Å
Sn ×1 at 0.5000 0.5000 0.5734; neighbours 2 Sn at 2.93 Å, 6 Sm at 3.18–3.70 Å
Sn ×1 at 0.0000 0.0000 0.2354; neighbours 2 Fe at 2.52 Å, 4 Sn at 3.14 Å, 4 Sm at 3.22–3.44 Å
Sn ×1 at 0.0000 0.5000 0.7509; neighbours 4 Sn at 3.14 Å, 4 Sm at 3.29–3.32 Å
Sn ×1 at 0.5000 0.5000 0.2343; neighbours 2 Fe at 2.50 Å, 4 Sn at 3.14 Å, 4 Sm at 3.18–3.47 Å
Sn ×1 at 0.5000 0.0000 0.7559; neighbours 4 Sn at 3.14 Å, 4 Sm at 3.28–3.32 Å
Volume 325.3 Å³ per formula unit, formation energy -0.659 eV/atom

---

### Tb3SmFe34
Space group Cm (No. 8), 76 atoms in the conventional cell
Cell: a = 9.627 Å, b = 8.496 Å, c = 12.840 Å, β = 99.55 °
Tb ×2 at 0.6599 0.0000 0.1701; neighbours 19 Fe at 3.01–3.26 Å, 1 Tb at 3.97 Å
Tb ×2 at 0.3398 0.0000 0.8300; neighbours 19 Fe at 3.02–3.27 Å, 1 Sm at 3.97 Å
Tb ×2 at 0.3404 0.0000 0.3299; neighbours 19 Fe at 3.01–3.27 Å, 1 Tb at 3.97 Å
Sm ×2 at 0.6591 0.0000 0.6704; neighbours 19 Fe at 3.02–3.28 Å, 1 Tb at 3.97 Å
Fe ×2 at 0.0004 0.0000 0.7503; neighbours 10 Fe at 2.43–2.61 Å, 1 Tb at 3.26 Å, 1 Sm at 3.28 Å
Fe ×2 at 0.0001 0.0000 0.2499; neighbours 10 Fe at 2.43–2.60 Å, 2 Tb at 3.26 Å
Fe ×4 at 0.2499 0.7503 0.4995; neighbours 10 Fe at 2.43–2.61 Å, 1 Tb at 3.26 Å, 1 Sm at 3.28 Å
Fe ×4 at 0.2502 0.7500 0.0003; neighbours 10 Fe at 2.43–2.60 Å, 2 Tb at 3.26 Å
Fe ×4 at 0.5002 0.7940 0.0004; neighbours 11 Fe at 2.44–3.50 Å, 2 Tb at 3.01 Å
Fe ×4 at 0.4997 0.7929 0.4994; neighbours 11 Fe at 2.43–3.52 Å, 1 Tb at 3.01 Å, 1 Sm at 3.03 Å
Fe ×4 at 0.3539 0.3532 0.8540; neighbours 11 Fe at 2.43–3.53 Å, 1 Tb at 3.02 Å, 1 Sm at 3.03 Å
Fe ×4 at 0.8529 0.8530 0.3526; neighbours 11 Fe at 2.43–3.49 Å, 2 Tb at 3.01 Å
Fe ×4 at 0.1463 0.8538 0.6464; neighbours 11 Fe at 2.43–3.53 Å, 1 Tb at 3.02 Å, 1 Sm at 3.02 Å
Fe ×4 at 0.1472 0.8531 0.1472; neighbours 11 Fe at 2.43–3.49 Å, 2 Tb at 3.01 Å
Fe ×2 at 0.9038 0.0000 0.5477; neighbours 13 Fe at 2.39–2.77 Å, 1 Sm at 3.04 Å
Fe ×2 at 0.9040 0.0000 0.0484; neighbours 13 Fe at 2.39–2.77 Å, 1 Tb at 3.03 Å
Fe ×2 at 0.0966 0.0000 0.9523; neighbours 13 Fe at 2.39–2.77 Å, 1 Tb at 3.03 Å
Fe ×2 at 0.0960 0.0000 0.4513; neighbours 13 Fe at 2.39–2.77 Å, 1 Tb at 3.03 Å
Fe ×2 at 0.3431 0.0000 0.5773; neighbours 9 Fe at 2.45–2.65 Å, 1 Sm at 3.08 Å, 2 Tb at 3.17–3.25 Å
Fe ×2 at 0.3441 0.0000 0.0779; neighbours 9 Fe at 2.45–2.65 Å, 3 Tb at 3.07–3.24 Å
Fe ×4 at 0.5942 0.7493 0.8286; neighbours 9 Fe at 2.45–2.65 Å, 1 Sm at 3.08 Å, 2 Tb at 3.17–3.25 Å
Fe ×4 at 0.5942 0.7496 0.3278; neighbours 9 Fe at 2.45–2.65 Å, 3 Tb at 3.07–3.24 Å
Fe ×2 at 0.6561 0.0000 0.9230; neighbours 9 Fe at 2.45–2.65 Å, 2 Tb at 3.08–3.17 Å, 1 Sm at 3.25 Å
Fe ×2 at 0.6560 0.0000 0.4215; neighbours 9 Fe at 2.46–2.65 Å, 2 Tb at 3.07–3.23 Å, 1 Sm at 3.19 Å
Fe ×4 at 0.4055 0.2504 0.6719; neighbours 9 Fe at 2.46–2.65 Å, 1 Tb at 3.08 Å, 2 Sm at 3.18–3.24 Å
Fe ×4 at 0.4060 0.2502 0.1720; neighbours 9 Fe at 2.45–2.65 Å, 3 Tb at 3.07–3.24 Å
Volume 517.8 Å³ per formula unit, formation energy 0.015 eV/atom

---

### SmTiVFe10
Space group Imm2 (No. 44), 26 atoms in the conventional cell
Cell: a = 4.752 Å, b = 8.522 Å, c = 8.633 Å
Sm ×2 at 0.0000 0.5000 0.0006; neighbours 1 V at 3.03 Å, 18 Fe at 3.03–3.27 Å, 1 Ti at 3.09 Å, 2 Sm at 4.75 Å
Ti ×2 at 0.0000 0.5000 0.6423; neighbours 1 V at 2.51 Å, 12 Fe at 2.63–2.93 Å, 1 Sm at 3.09 Å
V ×2 at 0.0000 0.5000 0.3513; neighbours 1 Ti at 2.51 Å, 12 Fe at 2.58–2.97 Å, 1 Sm at 3.03 Å
Fe ×2 at 0.5000 0.5000 0.2289; neighbours 8 Fe at 2.43–2.73 Å, 2 V at 2.60 Å, 2 Sm at 3.09 Å
Fe ×2 at 0.5000 0.5000 0.7744; neighbours 8 Fe at 2.46–2.71 Å, 2 Ti at 2.64 Å, 2 Sm at 3.08 Å
Fe ×4 at 0.0000 0.2212 0.4996; neighbours 8 Fe at 2.47–2.73 Å, 1 Ti at 2.68 Å, 1 V at 2.70 Å, 2 Sm at 3.03 Å
Fe ×8 at 0.7505 0.2518 0.2503; neighbours 8 Fe at 2.37–2.63 Å, 1 V at 2.58 Å, 1 Ti at 2.63 Å, 2 Sm at 3.24–3.27 Å
Fe ×4 at 0.5000 0.6425 0.5011; neighbours 9 Fe at 2.43–2.65 Å, 2 Ti at 2.93 Å, 2 V at 2.97 Å, 1 Sm at 3.05 Å
Volume 174.8 Å³ per formula unit, formation energy -0.020 eV/atom

---

### Sm6Fe13Tl
Space group I4/mcm (No. 140), 80 atoms in the conventional cell
Cell: a = 8.005 Å, c = 22.976 Å
Sm ×8 at 0.5000 0.5000 0.1066; neighbours 12 Fe at 3.01–3.23 Å, 1 Tl at 3.29 Å, 5 Sm at 3.52–4.90 Å
Sm ×16 at 0.6627 0.1627 0.3128; neighbours 4 Fe at 2.92–3.27 Å, 2 Tl at 3.33 Å, 10 Sm at 3.50–4.24 Å
Tl ×4 at 0.0000 0.0000 0.2500; neighbours 10 Sm at 3.29–3.33 Å
Fe ×4 at 0.0000 0.5000 0.0000; neighbours 12 Fe at 2.40–2.56 Å
Fe ×16 at 0.2081 0.0667 0.5000; neighbours 11 Fe at 2.40–3.50 Å, 2 Sm at 3.01 Å
Fe ×16 at 0.6780 0.1780 0.4398; neighbours 9 Fe at 2.44–2.77 Å, 3 Sm at 2.92–3.13 Å
Fe ×16 at 0.8850 0.3850 0.4039; neighbours 7 Fe at 2.48–2.65 Å, 5 Sm at 3.08–3.27 Å
Volume 368.1 Å³ per formula unit, formation energy -0.070 eV/atom
Same arrangement of atoms: Pr6Fe13Au, Pr6Fe13Tl, Pr6Fe13Hg, Nd6Fe13Cu

---

### Sm2VFe16
Space group R3m (No. 160), 57 atoms in the conventional cell
Cell: a = 8.503 Å, c = 12.503 Å
Sm ×3 at 0.3333 0.6667 0.3262; neighbours 19 Fe at 3.00–3.28 Å, 4 Sm at 3.94–4.91 Å
Sm ×3 at 0.3333 0.6667 0.0110; neighbours 18 Fe at 3.00–3.31 Å, 1 V at 3.17 Å, 4 Sm at 3.94–4.91 Å
V ×3 at 0.3333 0.6667 0.7578; neighbours 13 Fe at 2.31–2.78 Å, 1 Sm at 3.17 Å
Fe ×9 at 0.1662 0.8338 0.1756; neighbours 8 Fe at 2.45–2.61 Å, 1 V at 2.66 Å, 3 Sm at 3.10–3.23 Å
Fe ×9 at 0.5010 0.4990 0.1581; neighbours 9 Fe at 2.45–2.64 Å, 3 Sm at 3.08–3.24 Å
Fe ×9 at 0.1666 0.8334 0.8337; neighbours 9 Fe at 2.44–2.61 Å, 1 V at 2.63 Å, 2 Sm at 3.28–3.31 Å
Fe ×18 at 0.9644 0.6311 0.3328; neighbours 10 Fe at 2.44–3.44 Å, 1 V at 2.78 Å, 2 Sm at 3.00 Å
Fe ×3 at 0.3333 0.6667 0.5727; neighbours 1 V at 2.31 Å, 12 Fe at 2.61–2.79 Å, 1 Sm at 3.08 Å
Volume 260.9 Å³ per formula unit, formation energy 0.009 eV/atom
Same arrangement of atoms: Sm2CrFe16, Nd2TiFe16